# Crystal structures of Sc3RhC4 (calculated, ±1.2 kcal/mol)

a) C2/m, 91.5 Å³ per formula unit, relative energy 0.0 kcal/mol; a = 5.588 Å, b = 12.202 Å, c = 5.588 Å, β = 106.1 °
   Sc (0.241, 0.000, 0.759): 8 C at 2.38–2.44 Å, 4 Rh at 2.78–2.82 Å, 10 Sc at 3.15–4.16 Å
   Sc (0.000, 0.812, 0.000): 6 C at 2.34–2.37 Å, 2 Rh at 2.93 Å, 10 Sc at 3.15–4.16 Å
   Sc (0.500, 0.809, 0.500): 6 C at 2.33–2.39 Å, 2 Rh at 2.79 Å, 10 Sc at 3.15–4.13 Å
   Rh (0.229, 0.500, 0.729): 4 C at 2.18 Å, 8 Sc at 2.78–2.93 Å, 1 Rh at 3.07 Å
   C (0.420, 0.628, 0.582): 1 C at 1.45 Å, 1 Rh at 2.18 Å, 5 Sc at 2.33–2.44 Å
   C (0.418, 0.871, 0.080): 1 C at 1.44 Å, 1 Rh at 2.19 Å, 5 Sc at 2.34–2.44 Å
b) Immm, 91.5 Å³ per formula unit, relative energy 0.4 kcal/mol; a = 3.364 Å, b = 4.469 Å, c = 12.177 Å
   Sc (0.000, 0.500, 0.500): 8 C at 2.41 Å, 4 Rh at 2.80 Å, 10 Sc at 3.21–4.14 Å
   Sc (0.500, 0.500, 0.810): 6 C at 2.33–2.38 Å, 2 Rh at 2.86 Å, 10 Sc at 3.16–4.14 Å
   Rh (0.000, 0.500, 0.000): 4 C at 2.18 Å, 8 Sc at 2.80–2.86 Å, 2 Rh at 3.36 Å
   C (0.000, 0.838, 0.871): 1 C at 1.45 Å, 1 Rh at 2.18 Å, 5 Sc at 2.33–2.41 Å